Crystal structures (computed, ±1.2 kcal/mol per atom)

CoDy3GaS7
Space group P6_3 (No. 173), 24 atoms in the conventional cell
Cell: a = 9.562 Å, c = 6.045 Å
Dy ×6 at 0.3746 0.2233 0.3198; neighbours 8 S at 2.73–3.69 Å
Ga ×2 at 0.3333 0.6667 0.3932; neighbours 4 S at 2.23–2.27 Å
Co ×2 at 0.0000 0.0000 0.0003; neighbours 6 S at 2.45–2.54 Å
S ×6 at 0.5186 0.0875 0.0527; neighbours 1 Ga at 2.27 Å, 3 Dy at 2.75–2.95 Å
S ×2 at 0.3333 0.6667 0.0238; neighbours 1 Ga at 2.23 Å, 3 Dy at 2.74 Å
S ×6 at 0.1014 0.2388 0.2391; neighbours 2 Co at 2.45–2.54 Å, 4 Dy at 2.73–3.69 Å
Volume 239.3 Å³ per formula unit, formation energy -490 kcal/mol
Same arrangement of atoms: NiLa3InS7, ZnGd3AlS7, NiSm3GaS7, BeDy3CrS7

---

Dy2CoGe2
Space group C2/m (No. 12), 20 atoms in the conventional cell
Cell: a = 10.458 Å, b = 4.180 Å, c = 10.076 Å, β = 118.47 °
Dy ×4 at 0.3145 0.5000 0.3919; neighbours 6 Ge at 2.88–3.08 Å, 2 Co at 3.22 Å, 9 Dy at 3.43–4.18 Å
Dy ×4 at 0.9971 0.0000 0.1695; neighbours 7 Ge at 2.89–3.26 Å, 4 Co at 3.01–3.10 Å, 7 Dy at 3.44–4.18 Å
Co ×4 at 0.7252 0.0000 0.8678; neighbours 4 Ge at 2.38–2.52 Å, 6 Dy at 3.01–3.22 Å, 2 Co at 3.23 Å
Ge ×4 at 0.0125 0.5000 0.3745; neighbours 1 Co at 2.52 Å, 1 Ge at 2.66 Å, 7 Dy at 2.89–3.08 Å
Ge ×4 at 0.1510 0.5000 0.0673; neighbours 3 Co at 2.38–2.48 Å, 1 Ge at 2.78 Å, 6 Dy at 2.88–3.26 Å
Volume 96.8 Å³ per formula unit, formation energy -98 kcal/mol

---

Dy3Co4Ge13
Space group Pm-3n (No. 223), 40 atoms in the conventional cell
Cell: a = 8.695 Å
Dy ×6 at 0.0000 0.5000 0.7500; neighbours 12 Ge at 3.06 Å, 4 Co at 3.07 Å, 2 Dy at 4.35 Å
Co ×8 at 0.7500 0.2500 0.7500; neighbours 6 Ge at 2.38 Å, 3 Dy at 3.07 Å
Ge ×2 at 0.5000 0.5000 0.5000
Ge ×24 at 0.8044 0.3475 0.5000; neighbours 2 Co at 2.38 Å, 1 Ge at 2.65 Å, 3 Dy at 3.06 Å
Volume 328.7 Å³ per formula unit, formation energy -202 kcal/mol
Same arrangement of atoms: Y3Os4Ge13, Ho3Rh4Ge13, Sm3Os4Ge13, Sm3Ru4Ge13

---

DyCoGe
Space group Pnma (No. 62), 12 atoms in the conventional cell
Cell: a = 6.893 Å, b = 4.208 Å, c = 7.142 Å
Dy ×4 at 0.4899 0.2500 0.1954; neighbours 6 Co at 2.86–3.38 Å, 6 Ge at 2.94–3.21 Å, 6 Dy at 3.50–4.21 Å
Co ×4 at 0.6503 0.2500 0.5653; neighbours 4 Ge at 2.45–2.57 Å, 6 Dy at 2.86–3.38 Å, 2 Co at 3.10 Å
Ge ×4 at 0.2964 0.2500 0.6036; neighbours 4 Co at 2.45–2.57 Å, 6 Dy at 2.94–3.21 Å
Volume 51.8 Å³ per formula unit, formation energy -52 kcal/mol

---

Dy3Co2Ge4
Space group C2/m (No. 12), 18 atoms in the conventional cell
Cell: a = 10.564 Å, b = 4.125 Å, c = 7.956 Å, β = 107.53 °
Dy ×4 at 0.1231 0.5000 0.1931; neighbours 4 Co at 2.87–3.21 Å, 8 Ge at 2.93–3.27 Å, 6 Dy at 3.38–4.12 Å
Dy ×2 at 0.5000 0.5000 0.5000; neighbours 8 Ge at 2.95–3.31 Å, 4 Co at 3.67 Å, 8 Dy at 3.72–4.12 Å
Co ×4 at 0.1922 0.5000 0.8710; neighbours 4 Ge at 2.34–2.42 Å, 6 Dy at 2.87–3.67 Å, 2 Co at 2.91 Å
Ge ×4 at 0.4044 0.5000 0.0998; neighbours 3 Co at 2.34–2.42 Å, 6 Dy at 3.02–3.27 Å
Ge ×4 at 0.2905 0.0000 0.4208; neighbours 1 Co at 2.38 Å, 2 Ge at 2.69 Å, 6 Dy at 2.93–3.31 Å
Volume 165.3 Å³ per formula unit, formation energy -168 kcal/mol

---

DyCo6Ge6
Space group P6/mmm (No. 191), 13 atoms in the conventional cell
Cell: a = 5.081 Å, c = 7.801 Å
Dy ×1 at 0.0000 0.0000 0.0000; neighbours 8 Ge at 2.69–2.93 Å, 12 Co at 3.21 Å
Co ×6 at 0.5000 0.5000 0.7485; neighbours 6 Ge at 2.43–2.64 Å, 4 Co at 2.54 Å, 2 Dy at 3.21 Å
Ge ×2 at 0.6667 0.3333 0.0000; neighbours 6 Co at 2.45 Å, 3 Dy at 2.93 Å
Ge ×2 at 0.6667 0.3333 0.5000; neighbours 6 Co at 2.43 Å
Ge ×2 at 0.0000 0.0000 0.6546; neighbours 1 Ge at 2.41 Å, 6 Co at 2.64 Å, 1 Dy at 2.69 Å
Volume 174.4 Å³ per formula unit, formation energy -111 kcal/mol
Same arrangement of atoms: MgNi6Si6, NbFe6Ge6, ZrFe6Ge6, HfCo6Ge6

---

Dy8CoIn3
Space group P6_3mc (No. 186), 24 atoms in the conventional cell
Cell: a = 10.308 Å, c = 6.834 Å
Dy ×6 at 0.0644 0.5322 0.0131; neighbours 2 Co at 2.84–4.03 Å, 4 In at 3.23–3.75 Å, 10 Dy at 3.28–4.16 Å
Dy ×6 at 0.3541 0.1771 0.2237; neighbours 1 Co at 2.83 Å, 4 In at 3.06–3.65 Å, 11 Dy at 3.28–4.66 Å
Dy ×2 at 0.3333 0.6667 0.3979; neighbours 1 Co at 2.69 Å, 3 In at 3.18 Å, 9 Dy at 3.56–3.64 Å
Dy ×2 at 0.0000 0.0000 0.0009; neighbours 6 In at 3.36–3.41 Å, 8 Dy at 3.42–3.69 Å
In ×6 at 0.6725 0.8363 0.2573; neighbours 11 Dy at 3.06–3.75 Å
Co ×2 at 0.3333 0.6667 0.7909; neighbours 10 Dy at 2.69–4.03 Å
Volume 314.5 Å³ per formula unit, formation energy -117 kcal/mol
Same arrangement of atoms: Y8CoIn3, Lu8CoIn3, Tm8CoIn3, Er8CoGa3

---

Mg7Dy13Co4
Space group R3m (No. 160), 72 atoms in the conventional cell
Cell: a = 9.426 Å, c = 23.235 Å
Dy ×9 at 0.2507 0.1254 0.9363; neighbours 2 Co at 2.67–2.70 Å, 4 Mg at 3.44–3.50 Å, 8 Dy at 3.53–3.63 Å
Dy ×9 at 0.0830 0.5415 0.7318; neighbours 2 Co at 2.73 Å, 4 Mg at 3.37–3.53 Å, 8 Dy at 3.54–3.63 Å
Dy ×3 at 0.6667 0.3333 0.9867; neighbours 3 Co at 2.73 Å, 9 Dy at 3.38–3.64 Å, 3 Mg at 3.46 Å
Dy ×9 at 0.8751 0.1249 0.7830; neighbours 3 Co at 2.72–2.82 Å, 5 Mg at 3.40–3.47 Å, 7 Dy at 3.45–3.64 Å
Dy ×9 at 0.0796 0.5398 0.9794; neighbours 4 Mg at 3.21–3.54 Å, 2 Co at 3.35 Å, 8 Dy at 3.38–3.59 Å
Mg ×3 at 0.6667 0.3333 0.7541; neighbours 3 Mg at 3.03 Å, 9 Dy at 3.25–3.47 Å
Mg ×9 at 0.5574 0.4426 0.8593; neighbours 5 Mg at 3.03–3.18 Å, 7 Dy at 3.21–3.46 Å
Mg ×9 at 0.5848 0.7924 0.8556; neighbours 2 Mg at 3.18 Å, 1 Co at 3.39 Å, 8 Dy at 3.40–3.54 Å
Co ×3 at 0.0000 0.0000 0.8603; neighbours 6 Dy at 2.70 Å, 3 Mg at 3.39 Å
Co ×9 at 0.1470 0.8530 0.7097; neighbours 8 Dy at 2.67–3.35 Å
Volume 596.0 Å³ per formula unit, formation energy -72 kcal/mol